Relaxed crystal structures (computed, machine-learned potential, ±0.03 eV/atom)

### KV4O10
Space group Cmcm (No. 63), 60 atoms in the conventional cell
Cell: a = 3.658 Å, b = 11.574 Å, c = 18.405 Å
K ×4 at 0.5000 0.0825 0.2500; neighbours 8 O at 2.82 Å
V ×8 at 0.5000 0.4372 0.0792; neighbours 6 O at 1.61–2.34 Å
V ×8 at 0.0000 0.2338 0.0803; neighbours 6 O at 1.60–2.55 Å
O ×8 at 0.0000 0.0804 0.4526; neighbours 3 V at 1.76–2.34 Å
O ×8 at 0.5000 0.4544 0.1657; neighbours 1 V at 1.61 Å, 2 K at 2.82 Å
O ×8 at 0.0000 0.2122 0.1662; neighbours 1 V at 1.60 Å, 2 K at 2.82 Å
O ×8 at 0.5000 0.2598 0.0581; neighbours 4 V at 1.90–2.55 Å
O ×8 at 0.0000 0.4004 0.4343; neighbours 3 V at 1.89–1.95 Å
Volume 194.8 Å³ per formula unit, formation energy -2.423 eV/atom

---

### Li8Bi2Mo7O28
Space group I-4 (No. 82), 180 atoms in the conventional cell
Cell: a = 21.015 Å, c = 5.257 Å
Li ×8 at 0.7477 0.7521 0.9115; neighbours 6 O at 2.07–2.33 Å
Li ×8 at 0.6259 0.4304 0.2449; neighbours 4 O at 1.89–1.96 Å
Li ×8 at 0.2436 0.4988 0.2526; neighbours 6 O at 1.99–2.40 Å
Li ×8 at 0.6242 0.5688 0.2560; neighbours 4 O at 1.89–1.95 Å
Bi ×8 at 0.1414 0.5000 0.7481; neighbours 8 O at 2.25–2.72 Å
Mo ×8 at 0.5955 0.2837 0.2644; neighbours 4 O at 1.74–1.84 Å
Mo ×8 at 0.2839 0.5951 0.7651; neighbours 4 O at 1.74–1.83 Å
Mo ×8 at 0.1324 0.3689 0.2524; neighbours 5 O at 1.72–2.74 Å
Mo ×2 at 0.0000 0.5000 0.2500; neighbours 4 O at 1.77 Å
Mo ×2 at 0.5000 0.5000 0.0000; neighbours 4 O at 1.76 Å
O ×8 at 0.7350 0.6741 0.6628; neighbours 1 Mo at 1.74 Å, 2 Li at 2.07–2.11 Å
O ×8 at 0.1881 0.3129 0.1632; neighbours 1 Mo at 1.72 Å, 2 Li at 2.22–2.33 Å
O ×8 at 0.6960 0.5519 0.4621; neighbours 1 Mo at 1.76 Å, 2 Li at 1.89–1.99 Å
O ×8 at 0.5464 0.0477 0.5443; neighbours 2 Mo at 1.77–2.74 Å, 2 Bi at 2.68–2.72 Å
O ×8 at 0.0947 0.4054 0.9809; neighbours 1 Mo at 1.80 Å, 2 Bi at 2.53 Å
O ×8 at 0.4452 0.2225 0.4236; neighbours 1 Mo at 1.83 Å, 1 Li at 2.12 Å, 1 Bi at 2.25 Å
O ×8 at 0.5720 0.1741 0.5647; neighbours 1 Mo at 1.80 Å, 1 Li at 2.30 Å, 1 Bi at 2.34 Å
O ×8 at 0.5548 0.2224 0.0763; neighbours 1 Mo at 1.84 Å, 1 Li at 2.11 Å, 1 Bi at 2.25 Å
O ×8 at 0.2660 0.6742 0.8317; neighbours 1 Mo at 1.74 Å, 2 Li at 2.09 Å
O ×8 at 0.8276 0.4257 0.0621; neighbours 1 Mo at 1.79 Å, 1 Bi at 2.36 Å, 1 Li at 2.40 Å
O ×8 at 0.3537 0.5942 0.5809; neighbours 1 Mo at 1.76 Å, 2 Li at 1.89–1.95 Å
O ×8 at 0.3524 0.4024 0.9246; neighbours 1 Mo at 1.75 Å, 2 Li at 1.91–1.96 Å
O ×8 at 0.4316 0.5012 0.1936; neighbours 1 Mo at 1.76 Å, 2 Li at 1.90 Å
O ×8 at 0.3013 0.5527 0.0437; neighbours 1 Mo at 1.75 Å, 2 Li at 1.89–1.99 Å
Volume 580.4 Å³ per formula unit, formation energy -2.085 eV/atom

---

### CaMg2C3O9
Space group P-1 (No. 2), 30 atoms in the conventional cell
Cell: a = 4.731 Å, b = 7.565 Å, c = 8.869 Å, α = 98.97 °, β = 105.28 °, γ = 90.18 °
Ca ×2 at 0.6609 0.6591 0.8370; neighbours 8 O at 2.33–3.15 Å
Mg ×2 at 0.3459 0.8470 0.1749; neighbours 6 O at 2.02–2.12 Å
Mg ×1 at 0.0000 0.5000 0.5000; neighbours 6 O at 2.03–2.21 Å
Mg ×1 at 0.0000 0.0000 0.5000; neighbours 6 O at 2.14–2.17 Å
C ×2 at 0.5072 0.2488 0.5055; neighbours 3 O at 1.28 Å
C ×2 at 0.8459 0.6012 0.1784; neighbours 3 O at 1.28 Å
C ×2 at 0.1587 0.9250 0.8348; neighbours 3 O at 1.28 Å
O ×2 at 0.5704 0.6158 0.1630; neighbours 1 C at 1.28 Å, 1 Mg at 2.05 Å, 2 Ca at 2.35–3.10 Å
O ×2 at 0.8872 0.9300 0.8305; neighbours 1 C at 1.28 Å, 1 Mg at 2.02 Å, 1 Ca at 2.33 Å
O ×2 at 0.2322 0.2477 0.4991; neighbours 1 C at 1.29 Å, 2 Mg at 2.17–2.21 Å
O ×2 at 0.3307 0.8407 0.9335; neighbours 1 C at 1.28 Å, 1 Mg at 2.12 Å, 1 Ca at 2.33 Å
O ×2 at 0.6810 0.1513 0.5918; neighbours 1 C at 1.29 Å, 2 Mg at 2.10–2.15 Å
O ×2 at 0.9902 0.4985 0.2700; neighbours 1 C at 1.28 Å, 1 Mg at 2.03 Å, 2 Ca at 2.35–3.15 Å
O ×2 at 0.7419 0.9985 0.2622; neighbours 1 C at 1.29 Å, 2 Mg at 2.09–2.14 Å
O ×2 at 0.0284 0.3191 0.9048; neighbours 1 C at 1.28 Å, 1 Mg at 2.06 Å, 1 Ca at 2.35 Å
O ×2 at 0.3908 0.6527 0.5749; neighbours 1 C at 1.28 Å, 1 Mg at 2.07 Å, 1 Ca at 2.33 Å
Volume 151.1 Å³ per formula unit, formation energy -2.389 eV/atom

---

### TeN4S4Cl4
Space group Cc (No. 9), 52 atoms in the conventional cell
Cell: a = 12.911 Å, b = 11.909 Å, c = 7.061 Å, β = 101.66 °
Te ×4 at 0.1779 0.1279 0.5782; neighbours 1 N at 2.12 Å, 4 Cl at 2.44–2.51 Å
S ×4 at 0.2687 0.2303 0.0241; neighbours 2 N at 1.58–1.66 Å
S ×4 at 0.7925 0.9604 0.8855; neighbours 2 N at 1.55–1.59 Å
S ×4 at 0.5533 0.7357 0.9088; neighbours 2 N at 1.58–1.67 Å
S ×4 at 0.5593 0.0321 0.2655; neighbours 2 N at 1.55–1.58 Å
N ×4 at 0.8146 0.1476 0.5100; neighbours 2 S at 1.55–1.58 Å
N ×4 at 0.6671 0.7080 0.8417; neighbours 2 S at 1.66 Å, 1 Te at 2.12 Å
N ×4 at 0.6796 0.0238 0.2494; neighbours 2 S at 1.58 Å
N ×4 at 0.5188 0.8611 0.8532; neighbours 2 S at 1.55–1.58 Å
Cl ×4 at 0.0415 0.9998 0.1701; neighbours 1 Te at 2.51 Å
Cl ×4 at 0.5421 0.2372 0.9337; neighbours 1 Te at 2.44 Å
Cl ×4 at 0.3138 0.0151 0.8022; neighbours 1 Te at 2.50 Å
Cl ×4 at 0.3160 0.7328 0.0548; neighbours 1 Te at 2.46 Å
Volume 265.8 Å³ per formula unit, formation energy 0.165 eV/atom